Crystal structures (computed, machine-learned potential, ±0.7 kcal/mol per atom)

Li9Co5Mn2O16
Space group Cm (No. 8), 64 atoms in the conventional cell
Cell: a = 4.935 Å, b = 2.801 Å, c = 38.134 Å, β = 91.63 °
Li ×2 at 0.2977 0.0000 0.9380; neighbours 6 O at 1.96–2.27 Å
Li ×2 at 0.4464 0.5000 0.8089; neighbours 6 O at 2.01–2.22 Å
Li ×2 at 0.0833 0.5000 0.6850; neighbours 6 O at 2.04–2.13 Å
Li ×2 at 0.1646 0.0000 0.5558; neighbours 6 O at 2.06–2.11 Å
Li ×2 at 0.3019 0.5000 0.4347; neighbours 6 O at 2.07–2.11 Å
Li ×2 at 0.4370 0.0000 0.3136; neighbours 6 O at 2.07–2.12 Å
Li ×2 at 0.0696 0.0000 0.1925; neighbours 6 O at 2.07–2.12 Å
Li ×2 at 0.2022 0.5000 0.0712; neighbours 6 O at 2.07–2.11 Å
Li ×2 at 0.1210 0.5000 0.8745; neighbours 6 O at 2.10 Å
Mn ×2 at 0.4969 0.5000 0.0072; neighbours 6 O at 1.90–2.12 Å, 2 Mn at 2.80 Å
Mn ×2 at 0.3748 0.5000 0.6199; neighbours 6 O at 1.91–2.17 Å, 2 Mn at 2.80 Å
Co ×2 at 0.2636 0.0000 0.7446; neighbours 6 O at 1.90–1.93 Å
Co ×2 at 0.4824 0.0000 0.4952; neighbours 6 O at 1.92 Å
Co ×2 at 0.1201 0.0000 0.3741; neighbours 6 O at 1.91 Å
Co ×2 at 0.2526 0.5000 0.2529; neighbours 6 O at 1.91 Å
Co ×2 at 0.3863 0.0000 0.1317; neighbours 6 O at 1.91 Å
O ×2 at 0.1314 0.5000 0.9790; neighbours 3 Mn at 1.90–2.07 Å, 3 Li at 2.24–2.27 Å
O ×2 at 0.2829 0.0000 0.8398; neighbours 6 Li at 2.01–2.10 Å
O ×2 at 0.4258 0.5000 0.7176; neighbours 3 Co at 1.92 Å, 3 Li at 2.04–2.07 Å
O ×2 at 0.4962 0.0000 0.5897; neighbours 3 Mn at 1.92–2.17 Å, 3 Li at 2.06–2.09 Å
O ×2 at 0.1446 0.0000 0.4686; neighbours 3 Co at 1.92 Å, 3 Li at 2.07–2.10 Å
O ×2 at 0.2821 0.5000 0.3475; neighbours 3 Co at 1.92 Å, 3 Li at 2.07–2.11 Å
O ×2 at 0.4146 0.0000 0.2264; neighbours 3 Co at 1.92 Å, 3 Li at 2.07–2.11 Å
O ×2 at 0.0483 0.0000 0.1052; neighbours 3 Co at 1.92 Å, 3 Li at 2.07–2.11 Å
O ×2 at 0.4602 0.5000 0.9092; neighbours 6 Li at 1.96–2.10 Å
O ×2 at 0.1012 0.5000 0.7704; neighbours 3 Co at 1.90 Å, 3 Li at 2.18–2.22 Å
O ×2 at 0.2521 0.0000 0.6497; neighbours 3 Mn at 1.91–2.15 Å, 3 Li at 2.09–2.13 Å
O ×2 at 0.3202 0.5000 0.5217; neighbours 3 Co at 1.92 Å, 3 Li at 2.07–2.11 Å
O ×2 at 0.4580 0.0000 0.4005; neighbours 3 Co at 1.91 Å, 3 Li at 2.08–2.11 Å
O ×2 at 0.0906 0.0000 0.2794; neighbours 3 Co at 1.91 Å, 3 Li at 2.07–2.12 Å
O ×2 at 0.2243 0.5000 0.1582; neighbours 3 Co at 1.91 Å, 3 Li at 2.08–2.12 Å
O ×2 at 0.3662 0.0000 0.0372; neighbours 3 Mn at 1.93–2.12 Å, 3 Li at 2.08 Å
Volume 263.5 Å³ per formula unit, formation energy -1316 kcal/mol

Li3CoMn2O6
Space group C2/m (No. 12), 24 atoms in the conventional cell
Cell: a = 5.140 Å, b = 2.810 Å, c = 14.270 Å, β = 93.24 °
Li ×2 at 0.0000 0.0000 0.5000; neighbours 6 O at 2.10–2.13 Å
Li ×4 at 0.6544 0.0000 0.8400; neighbours 6 O at 2.06–2.21 Å
Mn ×4 at 0.6749 0.0000 0.3302; neighbours 6 O at 1.92–2.22 Å, 2 Mn at 2.81 Å
Co ×2 at 0.5000 0.5000 0.0000; neighbours 6 O at 1.93–1.96 Å
O ×4 at 0.9669 0.0000 0.7490; neighbours 3 Mn at 1.92–2.21 Å, 3 Li at 2.11 Å
O ×4 at 0.6808 0.0000 0.0695; neighbours 3 Co at 1.93–1.96 Å, 3 Li at 2.06–2.21 Å
O ×4 at 0.8166 0.5000 0.4095; neighbours 3 Mn at 1.92–2.22 Å, 3 Li at 2.10–2.13 Å
Volume 102.9 Å³ per formula unit, formation energy -563 kcal/mol

Li7CoMn4O12
Space group P1 (No. 1), 24 atoms in the conventional cell
Cell: a = 2.911 Å, b = 7.507 Å, c = 9.693 Å, α = 100.88 °, β = 93.02 °, γ = 98.49 °
Li ×1 at 0.0635 0.1509 0.7349; neighbours 6 O at 2.01–2.37 Å
Li ×1 at 0.5780 0.1658 0.2613; neighbours 6 O at 1.96–2.19 Å
Li ×1 at 0.7608 0.4987 0.7476; neighbours 6 O at 1.97–2.24 Å
Li ×1 at 0.2386 0.4963 0.2514; neighbours 6 O at 1.99–2.26 Å
Li ×1 at 0.4328 0.8390 0.7413; neighbours 6 O at 1.97–2.20 Å
Li ×1 at 0.9328 0.8482 0.2621; neighbours 6 O at 2.04–2.35 Å
Li ×1 at 0.4956 0.0028 0.5014; neighbours 6 O at 1.98–2.19 Å
Mn ×1 at 0.0005 0.9999 0.0003; neighbours 6 O at 1.91–2.20 Å, 2 Mn at 2.82 Å
Mn ×1 at 0.8274 0.6749 0.5029; neighbours 6 O at 1.78–2.00 Å
Mn ×1 at 0.6653 0.3324 0.9975; neighbours 6 O at 1.91–2.19 Å, 2 Mn at 2.81 Å
Mn ×1 at 0.3344 0.6669 0.0023; neighbours 6 O at 1.91–2.19 Å, 2 Mn at 2.81 Å
Co ×1 at 0.1698 0.3267 0.4974; neighbours 6 O at 1.78–1.98 Å
O ×1 at 0.5805 0.0911 0.8800; neighbours 3 Mn at 1.92–2.20 Å, 3 Li at 2.08–2.16 Å
O ×1 at 0.0651 0.1062 0.3842; neighbours 1 Co at 1.78 Å, 5 Li at 1.96–2.19 Å
O ×1 at 0.2488 0.4272 0.8811; neighbours 3 Mn at 1.91–2.19 Å, 3 Li at 2.07–2.25 Å
O ×1 at 0.6889 0.4157 0.3947; neighbours 2 Co at 1.94 Å, 1 Mn at 2.00 Å, 3 Li at 2.04–2.26 Å
O ×1 at 0.9147 0.7584 0.8852; neighbours 3 Mn at 1.91–2.18 Å, 3 Li at 2.12–2.20 Å
O ×1 at 0.3316 0.7332 0.3904; neighbours 2 Mn at 1.91 Å, 4 Li at 1.99–2.35 Å
O ×1 at 0.6732 0.2666 0.6071; neighbours 2 Co at 1.89–1.92 Å, 4 Li at 1.97–2.37 Å
O ×1 at 0.0855 0.2415 0.1152; neighbours 3 Mn at 1.91–2.18 Å, 3 Li at 2.08–2.19 Å
O ×1 at 0.3026 0.5819 0.6058; neighbours 2 Mn at 1.95–1.98 Å, 1 Co at 1.98 Å, 3 Li at 2.09–2.24 Å
O ×1 at 0.7507 0.5719 0.1187; neighbours 3 Mn at 1.91–2.19 Å, 3 Li at 2.08–2.24 Å
O ×1 at 0.9394 0.8954 0.6166; neighbours 1 Mn at 1.78 Å, 5 Li at 1.97–2.16 Å
O ×1 at 0.4195 0.9084 0.1206; neighbours 3 Mn at 1.93–2.20 Å, 3 Li at 2.08–2.13 Å
Volume 205.0 Å³ per formula unit, formation energy -1133 kcal/mol

Li7Co3Mn2O12
Space group Pm (No. 6), 24 atoms in the conventional cell
Cell: a = 4.960 Å, b = 2.821 Å, c = 14.103 Å, β = 90.19 °
Li ×1 at 0.8185 0.5000 0.8142; neighbours 6 O at 1.88–2.32 Å
Li ×1 at 0.5138 0.5000 0.5053; neighbours 6 O at 1.94–2.18 Å
Li ×1 at 0.1826 0.5000 0.1805; neighbours 6 O at 2.00–2.32 Å
Li ×1 at 0.3112 0.0000 0.8082; neighbours 6 O at 1.96–2.34 Å
Li ×1 at 0.0245 0.0000 0.5106; neighbours 6 O at 2.02–2.27 Å
Li ×1 at 0.6705 0.0000 0.1785; neighbours 6 O at 2.01–2.18 Å
Li ×1 at 0.1610 0.5000 0.6643; neighbours 6 O at 1.98–2.06 Å
Mn ×1 at 0.9883 0.0000 0.9999; neighbours 6 O at 1.92–2.14 Å
Mn ×1 at 0.4876 0.5000 0.0011; neighbours 6 O at 1.90–1.96 Å
Co ×1 at 0.6648 0.0000 0.6629; neighbours 6 O at 1.81–1.92 Å
Co ×1 at 0.3436 0.0000 0.3363; neighbours 6 O at 1.91–1.95 Å
Co ×1 at 0.8438 0.5000 0.3357; neighbours 6 O at 1.90–1.94 Å
O ×1 at 0.1555 0.5000 0.9289; neighbours 3 Mn at 1.92 Å, 3 Li at 2.32–2.34 Å
O ×1 at 0.8213 0.5000 0.5904; neighbours 2 Co at 1.91 Å, 4 Li at 1.94–2.07 Å
O ×1 at 0.5105 0.5000 0.2634; neighbours 3 Co at 1.93 Å, 3 Li at 2.00 Å
O ×1 at 0.6201 0.0000 0.9243; neighbours 3 Mn at 1.90–2.11 Å, 3 Li at 2.24–2.32 Å
O ×1 at 0.3704 0.0000 0.5871; neighbours 1 Co at 1.81 Å, 5 Li at 1.96–2.06 Å
O ×1 at 0.0109 0.0000 0.2621; neighbours 3 Co at 1.94 Å, 3 Li at 2.01–2.06 Å
O ×1 at 0.5083 0.5000 0.7373; neighbours 4 Li at 1.88–2.00 Å, 2 Co at 1.92 Å
O ×1 at 0.1753 0.5000 0.4059; neighbours 3 Co at 1.91 Å, 3 Li at 2.18 Å
O ×1 at 0.8239 0.5000 0.0741; neighbours 3 Mn at 1.94–1.96 Å, 3 Li at 2.18–2.32 Å
O ×1 at 0.9632 0.0000 0.7426; neighbours 1 Co at 1.86 Å, 5 Li at 1.88–2.04 Å
O ×1 at 0.6776 0.0000 0.4048; neighbours 3 Co at 1.90 Å, 3 Li at 2.16–2.27 Å
O ×1 at 0.3530 0.0000 0.0813; neighbours 3 Mn at 1.93–2.14 Å, 3 Li at 2.08–2.16 Å
Volume 197.4 Å³ per formula unit, formation energy -1024 kcal/mol

Li9Co5Mn2O16
Space group Cm (No. 8), 64 atoms in the conventional cell
Cell: a = 20.479 Å, b = 2.804 Å, c = 9.887 Å, β = 113.22 °
Li ×2 at 0.1093 0.0000 0.6518; neighbours 5 O at 1.90–2.16 Å
Li ×2 at 0.3911 0.5000 0.3372; neighbours 6 O at 1.94–2.26 Å
Li ×2 at 0.1179 0.5000 0.9278; neighbours 6 O at 1.93–2.29 Å
Li ×2 at 0.1200 0.5000 0.4328; neighbours 6 O at 1.93–2.18 Å
Li ×2 at 0.3836 0.0000 0.0717; neighbours 6 O at 1.91–2.29 Å
Li ×2 at 0.1193 0.0000 0.1862; neighbours 6 O at 2.00–2.19 Å
Li ×2 at 0.3782 0.5000 0.8105; neighbours 6 O at 2.03–2.16 Å
Li ×2 at 0.3803 0.0000 0.5704; neighbours 6 O at 1.93–2.19 Å
Li ×2 at 0.4994 0.0000 0.4988; neighbours 6 O at 2.04 Å
Mn ×2 at 0.2474 0.5000 0.8689; neighbours 6 O at 1.92–2.24 Å, 2 Mn at 2.80 Å
Mn ×2 at 0.2550 0.0000 0.1396; neighbours 6 O at 1.87–1.95 Å, 2 Mn at 2.80 Å
Co ×2 at 0.4994 0.5000 0.7445; neighbours 6 O at 1.82–2.00 Å
Co ×2 at 0.2511 0.5000 0.3803; neighbours 6 O at 1.89–1.95 Å
Co ×2 at 0.4997 0.0000 0.9978; neighbours 6 O at 1.91 Å
Co ×2 at 0.2459 0.0000 0.6188; neighbours 6 O at 1.90–1.97 Å
Co ×2 at 0.0008 0.0000 0.2516; neighbours 6 O at 1.80–2.00 Å
O ×2 at 0.1986 0.0000 0.9286; neighbours 3 Mn at 1.94 Å, 2 Li at 2.16 Å
O ×2 at 0.4406 0.5000 0.5502; neighbours 1 Co at 1.82 Å, 5 Li at 1.93–2.04 Å
O ×2 at 0.1975 0.5000 0.1678; neighbours 2 Mn at 1.92 Å, 1 Co at 1.95 Å, 3 Li at 2.19–2.29 Å
O ×2 at 0.1882 0.5000 0.6447; neighbours 2 Co at 1.91 Å, 3 Li at 2.01–2.16 Å, 1 Mn at 2.06 Å
O ×2 at 0.4444 0.0000 0.2758; neighbours 2 Co at 1.89 Å, 4 Li at 1.91–2.04 Å
O ×2 at 0.1968 0.0000 0.4114; neighbours 3 Co at 1.89 Å, 3 Li at 2.17 Å
O ×2 at 0.4447 0.5000 0.0342; neighbours 3 Co at 1.92–2.00 Å, 3 Li at 2.01–2.09 Å
O ×2 at 0.4457 0.0000 0.7900; neighbours 3 Co at 1.91–1.94 Å, 3 Li at 2.03–2.05 Å
O ×2 at 0.0578 0.0000 0.4440; neighbours 1 Co at 1.80 Å, 5 Li at 1.90–2.05 Å
O ×2 at 0.3106 0.5000 0.1124; neighbours 3 Mn at 1.89–2.24 Å, 3 Li at 2.18–2.20 Å
O ×2 at 0.0567 0.5000 0.7214; neighbours 2 Co at 1.90 Å, 4 Li at 1.93–2.05 Å
O ×2 at 0.0541 0.5000 0.2058; neighbours 3 Co at 1.91–1.94 Å, 3 Li at 2.00–2.11 Å
O ×2 at 0.3027 0.0000 0.8324; neighbours 2 Mn at 1.92 Å, 1 Co at 1.97 Å, 3 Li at 2.16–2.29 Å
O ×2 at 0.0548 0.0000 0.9622; neighbours 3 Co at 1.92–2.00 Å, 3 Li at 2.02–2.08 Å
O ×2 at 0.3015 0.5000 0.5867; neighbours 3 Co at 1.89–1.91 Å, 3 Li at 2.15–2.19 Å
O ×2 at 0.3062 0.0000 0.3439; neighbours 1 Mn at 1.87 Å, 2 Co at 1.92 Å, 3 Li at 2.15–2.26 Å
Volume 260.9 Å³ per formula unit, formation energy -1357 kcal/mol

Li3CoMn2O6
Space group C2 (No. 5), 24 atoms in the conventional cell
Cell: a = 5.134 Å, b = 8.587 Å, c = 5.118 Å, β = 111.60 °
Li ×2 at 0.5000 0.0007 0.0000; neighbours 6 O at 2.09–2.16 Å
Li ×2 at 0.5000 0.3301 0.0000; neighbours 6 O at 2.02–2.17 Å
Li ×2 at 0.5000 0.6664 0.0000; neighbours 6 O at 2.01–2.31 Å
Mn ×2 at 0.5000 0.8365 0.5000; neighbours 6 O at 1.93–2.16 Å
Mn ×2 at 0.5000 0.1703 0.5000; neighbours 6 O at 1.88–1.94 Å
Co ×2 at 0.5000 0.4976 0.5000; neighbours 6 O at 2.05–2.16 Å
O ×4 at 0.2779 0.0031 0.2709; neighbours 2 Mn at 1.93 Å, 3 Li at 2.09–2.17 Å, 1 Co at 2.16 Å
O ×4 at 0.7663 0.8206 0.2585; neighbours 2 Mn at 1.88–2.16 Å, 3 Li at 2.01–2.16 Å, 1 Co at 2.05 Å
O ×4 at 0.7412 0.1755 0.2853; neighbours 2 Mn at 1.94–1.95 Å, 3 Li at 2.02–2.31 Å, 1 Co at 2.06 Å
Volume 104.9 Å³ per formula unit, formation energy -561 kcal/mol